## Crystal structures (computed, machine-learned potential, ±0.05 eV per atom)

ZnH8C4N8Cl2
Space group P2_1/c (No. 14), 92 atoms in the conventional cell
Cell: a = 4.836 Å, b = 14.484 Å, c = 15.334 Å, β = 92.62 °
Zn ×4 at 0.4363 0.2303 0.0817; neighbours 2 N at 1.98 Å, 2 Cl at 2.24–2.27 Å
H ×4 at 0.6374 0.3424 0.7788; neighbours 1 N at 1.01 Å
H ×4 at 0.3366 0.4572 0.4164; neighbours 1 N at 1.01 Å
H ×4 at 0.1189 0.7024 0.1455; neighbours 1 N at 1.01 Å
H ×4 at 0.9110 0.0305 0.1338; neighbours 1 N at 1.01 Å
H ×4 at 0.2110 0.2748 0.2730; neighbours 1 N at 1.01 Å
H ×4 at 0.3892 0.9908 0.4226; neighbours 1 N at 1.02 Å
H ×4 at 0.6542 0.5390 0.1819; neighbours 1 N at 1.01 Å
H ×4 at 0.3706 0.1905 0.8705; neighbours 1 N at 1.01 Å
C ×4 at 0.9887 0.3624 0.9983; neighbours 2 N at 1.17–1.29 Å
C ×4 at 0.3454 0.5940 0.1026; neighbours 3 N at 1.32–1.35 Å
C ×4 at 0.8925 0.9030 0.1852; neighbours 3 N at 1.32–1.35 Å
C ×4 at 0.2001 0.8593 0.2943; neighbours 2 N at 1.17–1.29 Å
N ×4 at 0.2717 0.8430 0.6605; neighbours 2 H at 1.01 Å, 1 C at 1.33 Å
N ×4 at 0.5500 0.9640 0.6233; neighbours 2 H at 1.01 Å, 1 C at 1.32 Å
N ×4 at 0.0834 0.5759 0.7482; neighbours 2 C at 1.29–1.34 Å
N ×4 at 0.3237 0.6918 0.8402; neighbours 1 C at 1.17 Å, 1 Zn at 1.98 Å
N ×4 at 0.1908 0.0305 0.8685; neighbours 2 H at 1.01 Å, 1 C at 1.32 Å
N ×4 at 0.7886 0.6828 0.6743; neighbours 2 H at 1.01 Å, 1 C at 1.35 Å
N ×4 at 0.8192 0.6807 0.9772; neighbours 1 C at 1.17 Å, 1 Zn at 1.98 Å
N ×4 at 0.7780 0.4142 0.9774; neighbours 2 C at 1.29–1.35 Å
Cl ×4 at 0.2263 0.3560 0.6830; neighbours 1 Zn at 2.27 Å
Cl ×4 at 0.6672 0.1456 0.9872; neighbours 1 Zn at 2.24 Å
Volume 268.2 Å³ per formula unit, formation energy −5.66 eV per formula unit

---

ZnH12C2N6Cl4
Space group P-1 (No. 2), 50 atoms in the conventional cell
Cell: a = 7.014 Å, b = 7.053 Å, c = 12.360 Å, α = 83.80 °, β = 86.13 °, γ = 77.20 °
Zn ×2 at 0.9376 0.1712 0.2239; neighbours 4 Cl at 2.25–2.28 Å
H ×2 at 0.2584 0.0244 0.5139; neighbours 1 N at 1.01 Å
H ×2 at 0.2109 0.1703 0.3908; neighbours 1 N at 1.01 Å
H ×2 at 0.1961 0.5013 0.3824; neighbours 1 N at 1.01 Å
H ×2 at 0.2579 0.6004 0.4954; neighbours 1 N at 1.01 Å
H ×2 at 0.3396 0.4054 0.6528; neighbours 1 N at 1.01 Å
H ×2 at 0.3353 0.1590 0.6616; neighbours 1 N at 1.01 Å
H ×2 at 0.3577 0.6445 0.1779; neighbours 1 N at 1.01 Å
H ×2 at 0.5583 0.4815 0.1269; neighbours 1 N at 1.01 Å
H ×2 at 0.8213 0.5934 0.0465; neighbours 1 N at 1.01 Å
H ×2 at 0.8394 0.8331 0.0526; neighbours 1 N at 1.01 Å
H ×2 at 0.5686 0.0535 0.1212; neighbours 1 N at 1.01 Å
H ×2 at 0.3729 0.9641 0.1866; neighbours 1 N at 1.01 Å
C ×2 at 0.2705 0.3090 0.5150; neighbours 3 N at 1.33 Å
C ×2 at 0.5884 0.7617 0.1208; neighbours 3 N at 1.33 Å
N ×2 at 0.2380 0.1568 0.4707; neighbours 2 H at 1.01 Å, 1 C at 1.33 Å
N ×2 at 0.2418 0.4837 0.4593; neighbours 2 H at 1.01 Å, 1 C at 1.33 Å
N ×2 at 0.3361 0.2857 0.6155; neighbours 2 H at 1.01 Å, 1 C at 1.33 Å
N ×2 at 0.4993 0.6153 0.1507; neighbours 2 H at 1.01 Å, 1 C at 1.33 Å
N ×2 at 0.7599 0.7292 0.0661; neighbours 2 H at 1.01 Å, 1 C at 1.33 Å
N ×2 at 0.5078 0.9394 0.1495; neighbours 2 H at 1.01 Å, 1 C at 1.33 Å
Cl ×2 at 0.6870 0.2385 0.3505; neighbours 1 Zn at 2.28 Å
Cl ×2 at 0.0963 0.8625 0.2742; neighbours 1 Zn at 2.26 Å
Cl ×2 at 0.8063 0.2213 0.0565; neighbours 1 Zn at 2.28 Å
Cl ×2 at 0.1611 0.3582 0.2162; neighbours 1 Zn at 2.25 Å
Volume 296.1 Å³ per formula unit, formation energy −13.50 eV per formula unit

---

NaRuH12C4S2Cl4O2
Space group P2_1/c (No. 14), 104 atoms in the conventional cell
Cell: a = 11.825 Å, b = 8.009 Å, c = 13.703 Å, β = 98.20 °
Na ×4 at 0.8571 0.9971 0.5149; neighbours 3 O at 2.28–2.39 Å, 3 Cl at 2.77–2.91 Å
H ×4 at 0.8066 0.7749 0.2572; neighbours 1 C at 1.09 Å
H ×4 at 0.8139 0.5524 0.2718; neighbours 1 C at 1.09 Å
H ×4 at 0.7614 0.6788 0.3640; neighbours 1 C at 1.09 Å
H ×4 at 0.0138 0.7541 0.2201; neighbours 1 C at 1.09 Å
H ×4 at 0.1314 0.6912 0.3103; neighbours 1 C at 1.09 Å
H ×4 at 0.0331 0.5385 0.2516; neighbours 1 C at 1.09 Å
H ×4 at 0.6543 0.1714 0.7910; neighbours 1 C at 1.09 Å
H ×4 at 0.5048 0.1642 0.7432; neighbours 1 C at 1.09 Å
H ×4 at 0.5865 0.9762 0.7516; neighbours 1 C at 1.09 Å
H ×4 at 0.6606 0.4149 0.6748; neighbours 1 C at 1.09 Å
H ×4 at 0.6506 0.3948 0.5433; neighbours 1 C at 1.09 Å
H ×4 at 0.5235 0.3935 0.5994; neighbours 1 C at 1.09 Å
Ru ×2 at 0.0000 0.5000 0.5000; neighbours 2 S at 2.32 Å, 4 Cl at 2.35 Å
Ru ×2 at 0.5000 0.0000 0.5000; neighbours 2 S at 2.33 Å, 4 Cl at 2.34–2.37 Å
C ×4 at 0.8200 0.6721 0.3097; neighbours 3 H at 1.09 Å, 1 S at 1.77 Å
C ×4 at 0.0434 0.6660 0.2787; neighbours 3 H at 1.09 Å, 1 S at 1.77 Å
C ×4 at 0.5883 0.1104 0.7395; neighbours 3 H at 1.09 Å, 1 S at 1.77 Å
C ×4 at 0.6134 0.3596 0.6086; neighbours 3 H at 1.09 Å, 1 S at 1.77 Å
S ×4 at 0.9598 0.6945 0.3742; neighbours 1 O at 1.49 Å, 2 C at 1.77 Å, 1 Ru at 2.32 Å
S ×4 at 0.6249 0.1396 0.6196; neighbours 1 O at 1.48 Å, 2 C at 1.77 Å, 1 Ru at 2.33 Å
Cl ×4 at 0.8540 0.3209 0.4280; neighbours 1 Ru at 2.35 Å, 1 Na at 2.85 Å
Cl ×4 at 0.1368 0.3520 0.4254; neighbours 1 Ru at 2.35 Å, 1 Na at 2.91 Å
Cl ×4 at 0.5690 0.7574 0.5824; neighbours 1 Ru at 2.34 Å
Cl ×4 at 0.3543 0.0170 0.6012; neighbours 1 Ru at 2.37 Å, 1 Na at 2.77 Å
O ×4 at 0.9721 0.8729 0.4051; neighbours 1 S at 1.49 Å, 2 Na at 2.38 Å
O ×4 at 0.7477 0.0969 0.6261; neighbours 1 S at 1.48 Å, 1 Na at 2.28 Å
Volume 321.2 Å³ per formula unit, formation energy −14.04 eV per formula unit

---

NdH2C2Cl2O9
Space group P2_1/c (No. 14), 64 atoms in the conventional cell
Cell: a = 7.312 Å, b = 7.964 Å, c = 15.034 Å, β = 113.41 °
Nd ×4 at 0.3274 0.2484 0.0897; neighbours 9 O at 2.39–2.72 Å, 1 Cl at 3.26 Å
H ×4 at 0.0531 0.0661 0.9016; neighbours 1 O at 0.97 Å
H ×4 at 0.2710 0.0404 0.9114; neighbours 1 O at 0.98 Å
C ×4 at 0.5466 0.9268 0.2040; neighbours 2 O at 1.24–1.26 Å, 1 C at 1.54 Å
C ×4 at 0.3518 0.9335 0.2200; neighbours 2 O at 1.25 Å, 1 C at 1.54 Å
Cl ×4 at 0.9494 0.3156 0.7571
Cl ×4 at 0.2456 0.6259 0.9983; neighbours 4 O at 1.43–1.45 Å, 1 Nd at 3.26 Å
O ×4 at 0.2330 0.4661 0.9502; neighbours 1 Cl at 1.45 Å, 1 Nd at 2.59 Å
O ×4 at 0.3110 0.5891 0.1007; neighbours 1 Cl at 1.45 Å, 1 Nd at 2.72 Å
O ×4 at 0.2104 0.0130 0.1585; neighbours 1 C at 1.25 Å, 1 Nd at 2.45 Å
O ×4 at 0.0538 0.7051 0.9639; neighbours 1 Cl at 1.43 Å, 1 Nd at 2.60 Å
O ×4 at 0.5494 0.0135 0.1344; neighbours 1 C at 1.26 Å, 1 Nd at 2.39 Å
O ×4 at 0.6809 0.8356 0.2596; neighbours 1 C at 1.24 Å, 1 Nd at 2.39 Å
O ×4 at 0.1912 0.0834 0.9456; neighbours 2 H at 0.97 Å, 1 Nd at 2.39 Å
O ×4 at 0.3547 0.8561 0.2931; neighbours 1 C at 1.25 Å, 1 Nd at 2.45 Å
O ×4 at 0.3853 0.7338 0.9821; neighbours 1 Cl at 1.43 Å, 1 Nd at 2.72 Å
Volume 200.9 Å³ per formula unit, formation energy −18.47 eV per formula unit